## Polymorphs of Na3Ce (calculated, ±3 kJ/mol)

1) Fm-3m, 141.5 Å³ per formula unit, relative energy 8.2 kJ/mol; a = 8.272 Å
   Na (0.250, 0.750, 0.250): 10 Na at 3.58–4.14 Å, 4 Ce at 3.58 Å
   Na (0.000, 0.000, 0.000): 8 Na at 3.58 Å, 6 Ce at 4.14 Å
   Ce (0.000, 0.500, 0.000): 14 Na at 3.58–4.14 Å
2) Pm-3m, 145.2 Å³ per formula unit, relative energy 0.0 kJ/mol; a = 5.256 Å
   Na (0.500, 0.000, 0.000): 4 Ce at 3.72 Å, 8 Na at 3.72 Å
   Ce (0.500, 0.500, 0.500): 12 Na at 3.72 Å

## Polymorphs of Na3Co2O4 (±6 kJ/mol)

a) Cmcm, 115.7 Å³ per formula unit, energy above the lowest 0.0 kJ/mol; a = 5.626 Å, b = 8.006 Å, c = 10.273 Å
   Na: 4 to 6 O at 2.26–2.55 Å
   Co: 4 O at 1.83–1.86 Å
   O: 2 Co at 1.83–1.86 Å, 4 Na at 2.26–2.55 Å

b) P2_12_12_1, 121.7 Å³ per formula unit, energy above the lowest 31.1 kJ/mol; a = 5.543 Å, b = 8.752 Å, c = 10.035 Å
   Na: 5 O at 2.25–2.81 Å
   Co: 4 O at 1.85–1.99 Å, 2 Co at 2.56 Å
   O: 2 Co at 1.85–1.99 Å, 3 to 4 Na at 2.25–2.81 Å